## Relaxed crystal structures (computed, ±0.03 eV/atom)

Zn2BiTaO6
Space group P2_1 (No. 4), 20 atoms in the conventional cell
Cell: a = 5.221 Å, b = 8.850 Å, c = 5.388 Å, β = 95.44 °
Ta ×2 at 0.5236 0.0303 0.9503; neighbours 5 O at 1.83–2.16 Å
Zn ×2 at 0.5075 0.7876 0.4904; neighbours 4 O at 1.93–2.04 Å
Zn ×2 at 0.9667 0.7684 0.0327; neighbours 5 O at 2.03–2.18 Å
Bi ×2 at 0.9820 0.0078 0.4694; neighbours 6 O at 2.07–2.81 Å
O ×2 at 0.3238 0.3942 0.7873; neighbours 1 Ta at 1.97 Å, 2 Zn at 2.04–2.18 Å, 1 Bi at 2.25 Å
O ×2 at 0.8151 0.5528 0.9685; neighbours 1 Ta at 1.87 Å, 1 Zn at 2.08 Å, 1 Bi at 2.71 Å
O ×2 at 0.5752 0.5767 0.3981; neighbours 1 Ta at 1.94 Å, 1 Zn at 1.97 Å, 1 Bi at 2.43 Å
O ×2 at 0.6888 0.1999 0.0759; neighbours 1 Ta at 1.83 Å, 1 Zn at 2.04 Å
O ×2 at 0.2395 0.3806 0.2467; neighbours 2 Zn at 2.02 Å, 1 Ta at 2.16 Å, 1 Bi at 2.30 Å
O ×2 at 0.1431 0.8017 0.3876; neighbours 2 Zn at 1.93–2.06 Å, 2 Bi at 2.07–2.81 Å
Volume 123.9 Å³ per formula unit, formation energy -2.021 eV/atom

Ag20MgBi4O16
Space group P1 (No. 1), 41 atoms in the conventional cell
Cell: a = 5.915 Å, b = 8.758 Å, c = 12.474 Å, α = 92.66 °, β = 93.57 °, γ = 90.23 °
Mg ×1 at 0.9240 0.8377 0.6693; neighbours 4 O at 1.95–2.07 Å
Ag ×1 at 0.6850 0.6689 0.8883; neighbours 2 O at 2.25–2.33 Å, 1 Ag at 2.65 Å
Ag ×1 at 0.2689 0.7579 0.3792; neighbours 3 O at 2.18–2.56 Å
Ag ×1 at 0.9581 0.4669 0.0086; neighbours 2 O at 2.12 Å
Ag ×1 at 0.5193 0.0063 0.5037; neighbours 2 O at 2.09 Å
Ag ×1 at 0.9923 0.1670 0.3192; neighbours 3 O at 2.23–2.53 Å, 1 Ag at 2.70 Å
Ag ×1 at 0.4986 0.5834 0.0853; neighbours 3 O at 2.32–2.70 Å
Ag ×1 at 0.0374 0.0020 0.4971; neighbours 3 O at 2.32–2.47 Å, 1 Ag at 2.70 Å
Ag ×1 at 0.4558 0.3882 0.8951; neighbours 2 O at 2.41 Å
Ag ×1 at 0.4606 0.9993 0.7713; neighbours 2 O at 2.10–2.13 Å
Ag ×1 at 0.0464 0.4567 0.7635; neighbours 2 O at 2.18–2.30 Å
Ag ×1 at 0.5284 0.9910 0.2514; neighbours 2 O at 2.10–2.13 Å
Ag ×1 at 0.9513 0.4977 0.2707; neighbours 2 O at 2.09–2.16 Å
Ag ×1 at 0.4833 0.9690 0.0083; neighbours 2 O at 2.15–2.17 Å
Ag ×1 at 0.9736 0.5332 0.5212; neighbours 2 O at 2.20–2.21 Å
Ag ×1 at 0.7187 0.2522 0.1294; neighbours 2 O at 2.08 Å
Ag ×1 at 0.7613 0.7680 0.3868; neighbours 2 O at 2.09 Å
Ag ×1 at 0.2408 0.6761 0.9066; neighbours 1 O at 2.16 Å, 1 Ag at 2.65 Å
Ag ×1 at 0.2603 0.2287 0.6359; neighbours 2 O at 2.06–2.12 Å
Ag ×1 at 0.2333 0.2566 0.1306; neighbours 2 O at 2.09 Å
Ag ×1 at 0.7702 0.2325 0.6336; neighbours 2 O at 2.10–2.15 Å
Bi ×1 at 0.4673 0.3799 0.3898; neighbours 5 O at 2.11–2.42 Å
Bi ×1 at 0.0105 0.8524 0.1268; neighbours 5 O at 2.12–2.53 Å
Bi ×1 at 0.4644 0.6430 0.6356; neighbours 5 O at 2.17–2.49 Å
Bi ×1 at 0.9609 0.0889 0.8872; neighbours 5 O at 2.12–2.64 Å
O ×1 at 0.8459 0.3167 0.8774; neighbours 1 Bi at 2.12 Å, 3 Ag at 2.12–2.41 Å
O ×1 at 0.5970 0.8811 0.6405; neighbours 1 Mg at 1.99 Å, 2 Ag at 2.10 Å, 1 Bi at 2.22 Å
O ×1 at 0.0670 0.6132 0.1421; neighbours 3 Ag at 2.09–2.70 Å, 1 Bi at 2.14 Å
O ×1 at 0.4080 0.1355 0.3737; neighbours 3 Ag at 2.09–2.53 Å, 1 Bi at 2.17 Å
O ×1 at 0.9998 0.9075 0.3200; neighbours 4 Ag at 2.10–2.32 Å, 1 Bi at 2.44 Å
O ×1 at 0.4922 0.3917 0.2080; neighbours 3 Ag at 2.08–2.32 Å, 1 Bi at 2.29 Å
O ×1 at 0.9668 0.1197 0.0599; neighbours 2 Ag at 2.08–2.10 Å, 2 Bi at 2.16–2.53 Å
O ×1 at 0.5399 0.6348 0.4677; neighbours 2 Ag at 2.09–2.20 Å, 2 Bi at 2.17–2.42 Å
O ×1 at 0.9699 0.8258 0.9522; neighbours 2 Ag at 2.16–2.25 Å, 2 Bi at 2.18–2.48 Å
O ×1 at 0.5005 0.3691 0.5777; neighbours 2 Ag at 2.06–2.10 Å, 2 Bi at 2.35–2.49 Å
O ×1 at 0.3191 0.1270 0.8998; neighbours 3 Ag at 2.13–2.43 Å, 1 Bi at 2.14 Å
O ×1 at 0.1383 0.7527 0.5706; neighbours 1 Mg at 1.95 Å, 3 Ag at 2.20–2.56 Å, 1 Bi at 2.28 Å
O ×1 at 0.6538 0.8394 0.1311; neighbours 1 Bi at 2.12 Å, 3 Ag at 2.13–2.45 Å
O ×1 at 0.8246 0.3672 0.3972; neighbours 1 Bi at 2.11 Å, 3 Ag at 2.16–2.23 Å
O ×1 at 0.0198 0.0662 0.6788; neighbours 1 Mg at 2.07 Å, 3 Ag at 2.12–2.32 Å, 1 Bi at 2.64 Å
O ×1 at 0.8202 0.6419 0.7171; neighbours 1 Mg at 1.95 Å, 2 Ag at 2.18–2.33 Å, 1 Bi at 2.28 Å
Volume 644.3 Å³ per formula unit, formation energy -0.461 eV/atom

Fe3P4O16
Space group P1 (No. 1), 69 atoms in the conventional cell
Cell: a = 7.628 Å, b = 8.776 Å, c = 13.060 Å, α = 85.96 °, β = 88.23 °, γ = 86.77 °
Fe: neighbours 5 to 6 O at 1.79–2.32 Å
P: neighbours 4 O at 1.50–1.60 Å
O: neighbours 1 P at 1.50–1.60 Å, 0 to 2 Fe at 1.79–2.32 Å
Volume 290.1 Å³ per formula unit, formation energy -1.862 eV/atom